## Crystal structures (computed, ±0.03 eV per atom)

### Sr2Cu2CeYRuO10
Space group I4mm (No. 107), 34 atoms in the conventional cell
Cell: a = 3.833 Å, c = 28.120 Å
Sr ×2 at 0.0000 0.0000 0.4214
Sr ×2 at 0.5000 0.5000 0.0745
Ce ×2 at 0.5000 0.5000 0.2066
Y ×2 at 0.0000 0.0000 0.2961
Cu ×2 at 0.5000 0.5000 0.3543
Cu ×2 at 0.0000 0.0000 0.1443
Ru ×2 at 0.5000 0.5000 0.4998
O ×2 at 0.5000 0.5000 0.4321
O ×2 at 0.0000 0.0000 0.0685
O ×4 at 0.0000 0.5000 0.3492
O ×4 at 0.5000 0.0000 0.1518
O ×4 at 0.0000 0.5000 0.2494
O ×4 at 0.5000 0.0000 0.0008
Volume 206.5 Å³ per formula unit, formation energy -41.20 eV per formula unit
Same arrangement of atoms: Sr2Cu2CeEuRuO10

---

### CuCe2S2O
Space group R3m (No. 160), 18 atoms in the conventional cell
Cell: a = 3.829 Å, c = 27.534 Å
Ce ×3 at 0.0000 0.0000 0.1421
Ce ×3 at 0.6667 0.3333 0.2421
Cu ×3 at 0.3333 0.6667 0.0500
S ×3 at 0.0000 0.0000 0.3007
S ×3 at 0.6667 0.3333 0.0775
O ×3 at 0.3333 0.6667 0.1901
Volume 116.5 Å³ per formula unit, formation energy -12.04 eV per formula unit

---

### Cu3Ce4S4O4
Space group I-42m (No. 121), 30 atoms in the conventional cell
Cell: a = 5.489 Å, c = 16.368 Å
Ce ×8 at 0.7483 0.2517 0.6729
Cu ×2 at 0.5000 0.5000 0.5000
Cu ×4 at 0.5000 0.0000 0.5000
S ×8 at 0.7508 0.2492 0.9158
O ×4 at 0.5000 0.5000 0.7515
O ×4 at 0.0000 0.5000 0.7500
Volume 246.6 Å³ per formula unit, formation energy -37.13 eV per formula unit

---

### CuCeSO
Space group P4/nmm (No. 129), 8 atoms in the conventional cell, origin choice 2
Cell: a = 3.928 Å, c = 8.379 Å
Ce ×2 at 0.7500 0.7500 0.8518
Cu ×2 at 0.7500 0.2500 0.5000
S ×2 at 0.7500 0.7500 0.3331
O ×2 at 0.7500 0.2500 0.0000
Volume 64.7 Å³ per formula unit, formation energy -9.31 eV per formula unit
Same arrangement of atoms: CuLaSeO, AgBaSeF, BaCuSF